Mixtures of solids and their lowest-energy products at 0 K (computed, from a machine-learned potential)

DyF3 + CaF2: no products of lower energy found
SiCl4 + 3 Fe -> 2 FeCl2 + FeSi   -52 ± 15 kJ/mol
3 HgS + 2 Cr -> 3 Hg + Cr2S3   -297 ± 30 kJ/mol

DyF3 + TlF: no products of lower energy found
PI3 + BiI3: no products of lower energy found
CoO + Sr → Co + SrO   −3.74 ± 0.06 eV
3 PbS2 + 4 Cr → 3 Pb + 2 Cr2S3   −6.42 ± 0.4 eV
HgS + OsS2: no products of lower energy found
BiI3 + La → Bi + LaI3   −5.39 ± 0.1 eV
BaSe + Zr: no products of lower energy found
TbCl3 + Bi: no products of lower energy found

Crystal structures of LiDy2O2F2 (±1.1 kcal/mol)

a) R-3m, 83.6 Å³ per formula unit, energy above the lowest 0.0 kcal/mol; a = 3.927 Å, c = 18.783 Å
   Li (0.333, 0.667, 0.167): 2 O at 2.03 Å, 6 F at 2.33 Å
   Dy (0.000, 0.000, 0.267): 4 O at 2.27–2.34 Å, 4 F at 2.42–2.65 Å
   O (0.333, 0.667, 0.058): 1 Li at 2.03 Å, 4 Dy at 2.27–2.34 Å
   F (0.000, 0.000, 0.139): 3 Li at 2.33 Å, 4 Dy at 2.42–2.65 Å

b) R-3m, 91.3 Å³ per formula unit, energy above the lowest 20.9 kcal/mol; a = 3.542 Å, c = 25.204 Å
   Li (0.667, 0.333, 0.333): 6 O at 2.42 Å
   Dy (0.000, 0.000, 0.241): 3 O at 2.29 Å, 4 F at 2.33–2.61 Å
   O (0.333, 0.667, 0.052): 3 Dy at 2.29 Å, 3 Li at 2.42 Å
   F (0.000, 0.000, 0.137): 4 Dy at 2.33–2.61 Å